# Crystal structures (computed, ±0.03 eV/atom)

Li2MnCO4
Space group P2_1/c (No. 14), 32 atoms in the conventional cell
Cell: a = 6.875 Å, b = 4.895 Å, c = 10.564 Å, β = 95.35 °
Li ×4 at 0.1204 0.1667 0.7834; neighbours 4 O at 1.86–2.04 Å
Li ×4 at 0.2172 0.2987 0.5670; neighbours 4 O at 1.83–2.04 Å
Mn ×4 at 0.5094 0.3270 0.8471; neighbours 4 O at 1.95–2.27 Å
C ×4 at 0.1874 0.7049 0.9287; neighbours 3 O at 1.28 Å
O ×4 at 0.0471 0.8197 0.8602; neighbours 1 C at 1.28 Å, 3 Li at 1.97–2.04 Å
O ×4 at 0.2188 0.4458 0.9182; neighbours 1 C at 1.29 Å, 2 Li at 1.98–2.04 Å, 1 Mn at 2.27 Å
O ×4 at 0.2968 0.6515 0.5081; neighbours 1 C at 1.28 Å, 1 Li at 1.93 Å, 1 Mn at 2.11 Å
O ×4 at 0.3533 0.1482 0.7069; neighbours 2 Li at 1.83–1.86 Å, 2 Mn at 1.95 Å
Volume 88.5 Å³ per formula unit, formation energy -1.994 eV/atom

---

LiMn2C2O8
Space group P2_1/c (No. 14), 52 atoms in the conventional cell
Cell: a = 6.158 Å, b = 9.077 Å, c = 10.836 Å, β = 121.45 °
Li ×4 at 0.0254 0.8262 0.4032; neighbours 6 O at 1.93–2.29 Å
Mn ×4 at 0.0053 0.4518 0.3797; neighbours 6 O at 1.85–1.98 Å, 1 Mn at 2.78 Å
Mn ×4 at 0.5031 0.0636 0.8786; neighbours 6 O at 1.91–2.25 Å
C ×4 at 0.9775 0.1459 0.3385; neighbours 3 O at 1.21–1.35 Å
C ×4 at 0.4507 0.3610 0.8251; neighbours 3 O at 1.21–1.36 Å
O ×4 at 0.8963 0.0256 0.2521; neighbours 1 C at 1.35 Å, 2 Mn at 1.94–2.25 Å, 1 Li at 2.29 Å
O ×4 at 0.9108 0.2708 0.2687; neighbours 1 C at 1.30 Å, 1 Mn at 1.94 Å, 1 Li at 2.15 Å
O ×4 at 0.0952 0.1306 0.4684; neighbours 1 C at 1.21 Å, 1 Li at 1.93 Å
O ×4 at 0.0961 0.6165 0.4971; neighbours 3 Mn at 1.85–2.16 Å, 1 Li at 2.09 Å
O ×4 at 0.3531 0.4831 0.7408; neighbours 1 C at 1.36 Å, 2 Mn at 1.98–2.05 Å
O ×4 at 0.3535 0.2366 0.7598; neighbours 1 C at 1.30 Å, 1 Mn at 1.93 Å, 1 Li at 2.14 Å
O ×4 at 0.6195 0.3720 0.9509; neighbours 1 C at 1.21 Å, 1 Li at 1.96 Å
O ×4 at 0.6488 0.9006 0.0073; neighbours 3 Mn at 1.88–1.93 Å
Volume 129.2 Å³ per formula unit, formation energy -1.728 eV/atom

* * *

### LiMnCO4
Space group P2_1/c (No. 14), 28 atoms in the conventional cell
Cell: a = 3.197 Å, b = 9.058 Å, c = 9.252 Å, β = 95.67 °
Li ×4 at 0.2229 0.3153 0.4049; neighbours 5 O at 2.00–2.15 Å
Mn ×4 at 0.2436 0.5622 0.8845; neighbours 6 O at 1.87–2.44 Å, 1 Mn at 2.80 Å
C ×4 at 0.2212 0.6307 0.3419; neighbours 3 O at 1.24–1.31 Å
O ×4 at 0.2066 0.5069 0.2675; neighbours 1 C at 1.31 Å, 2 Mn at 2.01–2.44 Å, 1 Li at 2.15 Å
O ×4 at 0.2750 0.1123 0.4922; neighbours 3 Mn at 1.87–2.15 Å, 1 Li at 2.01 Å
O ×4 at 0.2209 0.7537 0.2688; neighbours 1 C at 1.30 Å, 1 Mn at 1.98 Å, 1 Li at 2.11 Å
O ×4 at 0.2411 0.6292 0.4763; neighbours 1 C at 1.24 Å, 2 Li at 2.00 Å
Volume 66.7 Å³ per formula unit, formation energy -1.942 eV/atom

### LiMnC2O6
Space group P-1 (No. 2), 20 atoms in the conventional cell
Cell: a = 4.646 Å, b = 5.556 Å, c = 7.287 Å, α = 105.80 °, β = 90.43 °, γ = 90.26 °
Li ×1 at 0.0000 0.0000 0.0000; neighbours 6 O at 2.15–2.24 Å
Li ×1 at 0.5000 0.5000 0.5000; neighbours 6 O at 2.05–2.16 Å
Mn ×1 at 0.0000 0.0000 0.5000; neighbours 6 O at 1.93–2.15 Å
Mn ×1 at 0.5000 0.5000 0.0000; neighbours 6 O at 1.93–2.16 Å
C ×2 at 0.5164 0.0097 0.7443; neighbours 3 O at 1.26–1.30 Å
C ×2 at 0.9923 0.5124 0.2496; neighbours 3 O at 1.26–1.30 Å
O ×2 at 0.2060 0.9818 0.2617; neighbours 1 C at 1.29 Å, 1 Mn at 1.97 Å, 1 Li at 2.15 Å
O ×2 at 0.7386 0.5111 0.7498; neighbours 1 C at 1.26 Å, 1 Li at 2.11 Å, 1 Mn at 2.16 Å
O ×2 at 0.8604 0.6639 0.3904; neighbours 1 C at 1.30 Å, 1 Mn at 1.93 Å, 1 Li at 2.16 Å
O ×2 at 0.3874 0.1562 0.8894; neighbours 1 C at 1.30 Å, 1 Mn at 1.93 Å, 1 Li at 2.24 Å
O ×2 at 0.3703 0.8609 0.6161; neighbours 1 C at 1.26 Å, 1 Li at 2.05 Å, 1 Mn at 2.15 Å
O ×2 at 0.8391 0.3796 0.1093; neighbours 1 C at 1.29 Å, 1 Mn at 1.96 Å, 1 Li at 2.18 Å
Volume 90.5 Å³ per formula unit, formation energy -1.822 eV/atom

### LiMnC2O6
Space group P2_1 (No. 4), 20 atoms in the conventional cell
Cell: a = 4.693 Å, b = 7.767 Å, c = 6.371 Å, β = 104.19 °
Li ×2 at 0.3367 0.9535 0.3468; neighbours 4 O at 1.92–2.11 Å
Mn ×2 at 0.9992 0.9994 0.7617; neighbours 6 O at 1.91–2.27 Å, 2 C at 2.31–2.37 Å
C ×2 at 0.8545 0.7402 0.8781; neighbours 3 O at 1.26–1.30 Å, 1 Mn at 2.31 Å
C ×2 at 0.8453 0.7519 0.3879; neighbours 3 O at 1.25–1.30 Å, 1 Mn at 2.37 Å
O ×2 at 0.1004 0.7636 0.8210; neighbours 1 C at 1.30 Å, 1 Mn at 1.91 Å
O ×2 at 0.7094 0.8809 0.8797; neighbours 1 C at 1.29 Å, 1 Mn at 1.94 Å
O ×2 at 0.7701 0.5937 0.9217; neighbours 1 C at 1.26 Å, 1 Li at 1.99 Å, 1 Mn at 2.17 Å
O ×2 at 0.0866 0.7444 0.3214; neighbours 1 C at 1.30 Å, 1 Li at 1.99 Å, 1 Mn at 1.99 Å
O ×2 at 0.7211 0.6021 0.3897; neighbours 1 C at 1.30 Å, 1 Mn at 1.98 Å, 1 Li at 2.11 Å
O ×2 at 0.7435 0.8893 0.4406; neighbours 1 C at 1.25 Å, 1 Li at 1.92 Å, 1 Mn at 2.27 Å
Volume 112.6 Å³ per formula unit, formation energy -1.734 eV/atom